Isostructural RPd3B, R = La, Dy, Yb and Lu, Pm-3m (No. 221) (calculated, from a machine-learned potential, ±0.05 eV per atom)

| compound | a (Å) | volume per formula unit (Å³) | R–Pd distance (Å) | energy of formation (eV per formula unit) |
| --- | --- | --- | --- | --- |
| LaPd3B | 4.359 | 82.8 | 3.08 | -2.72 |
| DyPd3B | 4.263 | 77.5 | 3.01 | -3.19 |
| YbPd3B | 4.249 | 76.7 | 3.00 | -2.81 |
| LuPd3B | 4.227 | 75.5 | 2.99 | -3.21 |

Pd6B polymorphs (±1.1 kcal/mol)

1) Fddd, 95.2 Å³ per formula unit, energy above the lowest 0.1 kcal/mol; a = 5.647 Å, b = 7.935 Å, c = 16.991 Å; origin choice 2
   B (0.875, 0.375, 0.875): 6 Pd at 2.05 Å
   Pd (0.630, 0.875, 0.961): 1 B at 2.05 Å, 12 Pd at 2.75–2.91 Å
   Pd (0.875, 0.633, 0.875): 1 B at 2.05 Å, 12 Pd at 2.78–2.90 Å

2) C2/c, 95.1 Å³ per formula unit, energy above the lowest 0.0 kcal/mol; a = 4.895 Å, b = 8.452 Å, c = 9.337 Å, β = 99.9 °
   B (0.500, 0.581, 0.250): 6 Pd at 2.04 Å
   Pd (0.128, 0.089, 0.620): 1 B at 2.04 Å, 12 Pd at 2.78–2.91 Å
   Pd (0.385, 0.082, 0.377): 1 B at 2.05 Å, 12 Pd at 2.75–2.91 Å
   Pd (0.630, 0.754, 0.123): 1 B at 2.06 Å, 12 Pd at 2.75–2.91 Å

BaPdO5 polymorphs (±7 meV/atom)

a) P2/c, 101.6 Å³ per formula unit, energy above the lowest 258 meV/atom
   Ba: 12 O at 2.71–3.13 Å
   Pd: 4 O at 1.83–2.02 Å
   O: 1 Pd at 1.83 Å, 3 Ba at 2.88–2.95 Å
   O: 1 O at 1.43 Å, 1 Pd at 2.02 Å, 2 Ba at 2.92–3.13 Å
   O: 2 O at 1.43 Å, 2 Ba at 2.71 Å

b) P2/c, 86.9 Å³ per formula unit, energy above the lowest 0 meV/atom
   Ba: 14 O at 2.63–3.35 Å
   Pd: 6 O at 2.00 Å
   O: 1 O at 1.45 Å, 1 Pd at 2.00 Å, 3 Ba at 2.77–3.35 Å
   O: 1 O at 1.45 Å, 1 Pd at 2.00 Å, 3 Ba at 2.80–3.08 Å
   O: 2 Pd at 2.00 Å, 2 Ba at 2.63 Å

Relaxed crystal structures (±0.05 eV/atom)

BaPd5
Space group P6/mmm (No. 191), 6 atoms in the conventional cell
Cell: a = 5.484 Å, c = 4.333 Å
Ba ×1 at 0.0000 0.0000 0.0000; neighbours 18 Pd at 3.17–3.49 Å, 2 Ba at 4.33 Å
Pd ×3 at 0.0000 0.5000 0.5000; neighbours 8 Pd at 2.68–2.74 Å, 4 Ba at 3.49 Å
Pd ×2 at 0.3333 0.6667 0.0000; neighbours 9 Pd at 2.68–3.17 Å, 3 Ba at 3.17 Å
Volume 112.8 Å³ per formula unit, formation energy -0.322 eV/atom

---

Sr6Al12Bi2O27
Space group R3 (No. 146), 141 atoms in the conventional cell
Cell: a = 17.717 Å, c = 7.102 Å
Sr ×9 at 0.8131 0.2276 0.4271; neighbours 8 O at 2.47–2.87 Å
Sr ×9 at 0.8587 0.1096 0.9111; neighbours 8 O at 2.53–2.73 Å
Al ×9 at 0.6140 0.9278 0.9461; neighbours 4 O at 1.74–1.76 Å
Al ×9 at 0.0524 0.4061 0.3850; neighbours 4 O at 1.74–1.75 Å
Al ×9 at 0.9231 0.1190 0.4652; neighbours 4 O at 1.74–1.79 Å
Al ×9 at 0.7440 0.2112 0.8739; neighbours 4 O at 1.74–1.77 Å
Bi ×3 at 0.0000 0.0000 0.1929; neighbours 6 O at 2.16–2.80 Å
Bi ×3 at 0.3333 0.6667 0.4392; neighbours 6 O at 2.19–2.68 Å
O ×9 at 0.9885 0.2708 0.9550; neighbours 2 Al at 1.74–1.75 Å, 2 Sr at 2.47–2.64 Å
O ×9 at 0.6805 0.0660 0.3753; neighbours 2 Al at 1.75 Å, 2 Sr at 2.53–2.67 Å
O ×9 at 0.8776 0.0275 0.6206; neighbours 2 Al at 1.76–1.79 Å, 1 Sr at 2.64 Å, 1 Bi at 2.68 Å
O ×9 at 0.7859 0.3042 0.7261; neighbours 2 Al at 1.76–1.77 Å, 1 Sr at 2.69 Å, 1 Bi at 2.80 Å
O ×9 at 0.5815 0.8162 0.9472; neighbours 2 Al at 1.74–1.76 Å, 2 Sr at 2.63–2.87 Å
O ×9 at 0.0767 0.5150 0.3862; neighbours 2 Al at 1.74 Å, 2 Sr at 2.66–2.73 Å
O ×9 at 0.9426 0.4061 0.9351; neighbours 2 Al at 1.74 Å, 2 Sr at 2.59–2.65 Å
O ×9 at 0.7218 0.9264 0.3987; neighbours 2 Al at 1.74 Å, 2 Sr at 2.62–2.68 Å
O ×9 at 0.9970 0.0879 0.9863; neighbours 2 Bi at 2.16–2.19 Å, 2 Sr at 2.67–2.72 Å
Volume 643.6 Å³ per formula unit, formation energy -3.250 eV/atom

Isostructural BaPdG2O5, G = Pr, Nd, Sm, Eu, Gd, Tb, Dy and Ho, P4/mbm (No. 127) (±0.7 kcal/mol per atom)

compound	a (Å)	c (Å)	energy of formation (kcal/mol)
BaPdPr2O5	6.730	5.882	-612
BaPdNd2O5	6.693	5.873	-614
BaPdSm2O5	6.623	5.856	-616
BaPdEu2O5	6.599	5.850	-575
BaPdGd2O5	6.571	5.848	-620
BaPdTb2O5	6.534	5.840	-623
BaPdDy2O5	6.502	5.833	-625
BaPdHo2O5	6.477	5.828	-628

PdBi2 polymorphs (±7 meV/atom)

a) C2/m, 73.4 Å³ per formula unit, energy above the lowest 0 meV/atom
   Bi: 4 Pd at 2.82–3.06 Å, 7 Bi at 3.50–3.62 Å
   Bi: 3 Pd at 2.82–2.99 Å, 7 Bi at 3.26–3.62 Å
   Pd: 7 Bi at 2.82–3.06 Å, 2 Pd at 2.85 Å
b) I4/mmm, 72.1 Å³ per formula unit, energy above the lowest 38 meV/atom
   Bi: 4 Pd at 2.94 Å, 5 Bi at 3.34–3.50 Å
   Pd: 8 Bi at 2.94 Å, 4 Pd at 3.34 Å

Pd2BiO4 polymorphs (±5 kJ/mol)

A) P4/nmm, 97.8 Å³ per formula unit, energy above the lowest 162.6 kJ/mol; a = 6.636 Å, c = 4.444 Å
   Bi: 4 O at 2.19 Å
   Pd: 4 O at 1.98 Å
   O: 2 Pd at 1.98 Å, 1 Bi at 2.19 Å
B) P-1, 94.5 Å³ per formula unit, energy above the lowest 307.4 kJ/mol; a = 5.838 Å, b = 6.055 Å, c = 6.270 Å, α = 75.4 °, β = 84.6 °, γ = 61.9 °
   Bi: 5 O at 2.18–2.39 Å, 1 Pd at 2.69 Å
   Pd: 2 to 4 O at 1.98–2.23 Å, 0 to 2 Bi at 2.69 Å
   O: 0 to 3 Pd at 1.98–2.23 Å, 0 to 2 Bi at 2.18–2.39 Å, 0 to 1 O at 1.44 Å
C) P-1, 88.6 Å³ per formula unit, energy above the lowest 0.0 kJ/mol; a = 5.714 Å, b = 6.007 Å, c = 6.388 Å, α = 114.4 °, β = 95.9 °, γ = 111.5 °
   Bi: 7 O at 2.22–2.73 Å
   Pd: 4 to 6 O at 1.96–2.04 Å
   O: 2 to 3 Pd at 1.96–2.04 Å, 1 to 2 Bi at 2.22–2.73 Å

Relaxed crystal structures (±5 kJ/mol per atom)

### PdBiSe
Space group P2_13 (No. 198), 12 atoms in the conventional cell
Cell: a = 6.406 Å
Bi ×4 at 0.1291 0.6291 0.8709
Pd ×4 at 0.4870 0.9870 0.5130
Se ×4 at 0.8794 0.3794 0.1206
Volume 65.7 Å³ per formula unit, formation energy -118 kJ/mol

### MnH5SO7
Space group P2_1/c (No. 14), 56 atoms in the conventional cell
Cell: a = 7.112 Å, b = 7.103 Å, c = 11.855 Å, β = 118.67 °
Mn ×2 at 0.0000 0.5000 0.5000
Mn ×2 at 0.0000 0.0000 0.5000
H ×4 at 0.7428 0.2501 0.4684
H ×4 at 0.2485 0.3526 0.7542
H ×4 at 0.2853 0.5686 0.7595
H ×4 at 0.2660 0.9643 0.7639
H ×4 at 0.0386 0.0187 0.7390
S ×4 at 0.3874 0.2546 0.5204
O ×4 at 0.2385 0.4199 0.4815
O ×4 at 0.2564 0.0814 0.5010
O ×4 at 0.4767 0.2469 0.4339
O ×4 at 0.5463 0.2697 0.6554
O ×4 at 0.8892 0.2503 0.4794
O ×4 at 0.1788 0.4705 0.7141
O ×4 at 0.1412 0.0399 0.7080
Volume 131.4 Å³ per formula unit, formation energy -1928 kJ/mol

### CuAlSnS4
Space group Imma (No. 74), 28 atoms in the conventional cell
Cell: a = 7.099 Å, b = 7.264 Å, c = 10.129 Å
Al ×4 at 0.2500 0.7500 0.7500
Cu ×4 at 0.0000 0.2500 0.6365
Sn ×4 at 0.0000 0.5000 0.0000
S ×8 at 0.2511 0.2500 0.4901
S ×8 at 0.5000 0.4772 0.2520
Volume 130.6 Å³ per formula unit, formation energy -562 kJ/mol

### Ba10MgMn6O24F2
Space group P1 (No. 1), 43 atoms in the conventional cell
Cell: a = 8.043 Å, b = 10.208 Å, c = 10.291 Å, α = 60.53 °, β = 89.24 °, γ = 87.40 °
Ba ×1 at 0.5159 0.3437 0.3164
Ba ×1 at 0.9734 0.6770 0.6577
Ba ×1 at 0.4844 0.6731 0.6785
Ba ×1 at 0.0295 0.3484 0.3412
Ba ×1 at 0.1889 0.9742 0.2742
Ba ×1 at 0.2624 0.2558 0.7655
Ba ×1 at 0.2296 0.7664 0.9881
Ba ×1 at 0.7336 0.0139 0.7550
Ba ×1 at 0.7436 0.7330 0.2502
Ba ×1 at 0.8607 0.2514 0.9795
Mg ×1 at 0.5444 0.0858 0.1345
Mn ×1 at 0.2581 0.6042 0.3738
Mn ×1 at 0.2435 0.3630 0.0359
Mn ×1 at 0.2438 0.0272 0.6104
Mn ×1 at 0.7514 0.3979 0.6203
Mn ×1 at 0.7480 0.6300 0.9729
Mn ×1 at 0.7099 0.9719 0.3928
O ×1 at 0.2451 0.6743 0.4925
O ×1 at 0.2116 0.4725 0.8458
O ×1 at 0.2201 0.8394 0.6782
O ×1 at 0.7509 0.3244 0.5032
O ×1 at 0.7635 0.5199 0.1614
O ×1 at 0.6851 0.1639 0.2319
O ×1 at 0.2865 0.4134 0.4661
O ×1 at 0.2806 0.4742 0.1190
O ×1 at 0.2838 0.1187 0.4244
O ×1 at 0.7027 0.5851 0.5364
O ×1 at 0.7448 0.5319 0.8784
O ×1 at 0.7142 0.8904 0.5887
O ×1 at 0.4090 0.6816 0.2453
O ×1 at 0.3528 0.1973 0.0386
O ×1 at 0.3979 0.0446 0.7126
O ×1 at 0.9440 0.3774 0.6964
O ×1 at 0.9099 0.7475 0.9102
O ×1 at 0.8928 0.8900 0.3653
O ×1 at 0.6205 0.3003 0.7616
O ×1 at 0.5741 0.7439 0.9246
O ×1 at 0.5413 0.9064 0.3336
O ×1 at 0.0774 0.6476 0.2720
O ×1 at 0.0746 0.2655 0.1431
O ×1 at 0.0686 0.1069 0.6388
F ×1 at 0.6796 0.0123 0.0290
F ×1 at 0.0893 0.0224 0.9995
Volume 734.8 Å³ per formula unit, formation energy -10707 kJ/mol

### Ba2CuCN2O2
Space group P4/mmm (No. 123), 8 atoms in the conventional cell
Cell: a = 3.916 Å, c = 8.292 Å
Ba ×2 at 0.5000 0.5000 0.7232
Cu ×1 at 0.0000 0.0000 0.5000
C ×1 at 0.0000 0.0000 0.0000
N ×2 at 0.0000 0.0000 0.8507
O ×2 at 0.0000 0.5000 0.5000
Volume 127.2 Å³ per formula unit, formation energy -1089 kJ/mol
Same arrangement of atoms: Sr2CuCN2O2

### Fe5H6P4O20
Space group C2/c (No. 15), 140 atoms in the conventional cell
Cell: a = 17.320 Å, b = 8.738 Å, c = 9.066 Å, β = 96.04 °
Fe ×4 at 0.0000 0.1012 0.7500
Fe ×8 at 0.6865 0.0759 0.8249
Fe ×8 at 0.6689 0.4827 0.8839
P ×8 at 0.5818 0.3045 0.6100
P ×8 at 0.6567 0.7570 0.6432
H ×8 at 0.5413 0.0843 0.8840
H ×8 at 0.5642 0.9181 0.8138
H ×8 at 0.7881 0.6159 0.9716
O ×8 at 0.5745 0.7595 0.6818
O ×8 at 0.5810 0.4320 0.7311
O ×8 at 0.5103 0.2128 0.5909
O ×8 at 0.5908 0.3930 0.4615
O ×8 at 0.6564 0.2128 0.6577
O ×8 at 0.6658 0.7325 0.4739
O ×8 at 0.5840 0.0062 0.8715
O ×8 at 0.7024 0.6222 0.7238
O ×8 at 0.7539 0.5490 0.0224
O ×8 at 0.6995 0.9031 0.6914
Volume 341.1 Å³ per formula unit, formation energy -6298 kJ/mol

### Pd2Nb6Se15
Space group P-1 (No. 2), 46 atoms in the conventional cell
Cell: a = 8.162 Å, b = 8.162 Å, c = 15.530 Å, α = 76.29 °, β = 84.22 °, γ = 77.16 °
Nb ×2 at 0.0278 0.3975 0.8792
Nb ×2 at 0.3571 0.0681 0.8792
Nb ×2 at 0.6944 0.7344 0.8805
Nb ×2 at 0.1821 0.2888 0.6805
Nb ×2 at 0.5159 0.9577 0.6792
Nb ×2 at 0.8507 0.6232 0.6792
Pd ×1 at 0.0000 0.5000 0.5000
Pd ×2 at 0.3325 0.1661 0.5002
Pd ×1 at 0.5000 0.5000 0.0000
Se ×2 at 0.1437 0.6099 0.5978
Se ×2 at 0.4753 0.2777 0.5977
Se ×2 at 0.8102 0.9445 0.5978
Se ×2 at 0.5464 0.6692 0.6321
Se ×2 at 0.8786 0.3350 0.6324
Se ×2 at 0.2119 0.0011 0.6327
Se ×2 at 0.3220 0.3902 0.7956
Se ×2 at 0.6545 0.0572 0.7963
Se ×2 at 0.9892 0.7225 0.7964
Se ×2 at 0.1854 0.5278 0.9882
Se ×2 at 0.5239 0.1893 0.9882
Se ×2 at 0.8573 0.8608 0.9896
Se ×2 at 0.0576 0.1163 0.8247
Se ×2 at 0.3926 0.7869 0.8232
Se ×2 at 0.7279 0.4517 0.8232
Volume 489.4 Å³ per formula unit, formation energy -1897 kJ/mol

### CoH10P4O16
Space group P-1 (No. 2), 31 atoms in the conventional cell
Cell: a = 5.276 Å, b = 7.156 Å, c = 8.071 Å, α = 100.91 °, β = 97.41 °, γ = 92.44 °
Co ×1 at 0.5000 0.5000 0.5000
P ×2 at 0.9327 0.3243 0.2734
P ×2 at 0.5520 0.8197 0.2516
H ×2 at 0.1291 0.5793 0.2314
H ×2 at 0.0962 0.0762 0.1439
H ×2 at 0.7286 0.6305 0.0759
H ×2 at 0.5111 0.1227 0.2617
H ×2 at 0.8448 0.8193 0.4615
O ×2 at 0.9635 0.5025 0.1874
O ×2 at 0.9413 0.1447 0.1300
O ×2 at 0.6663 0.3169 0.3216
O ×2 at 0.1516 0.3341 0.4152
O ×2 at 0.6117 0.7322 0.0695
O ×2 at 0.4043 0.9968 0.2279
O ×2 at 0.8066 0.8926 0.3688
O ×2 at 0.3990 0.6800 0.3224
Volume 296.0 Å³ per formula unit, formation energy -5293 kJ/mol